Crystal structures (computed, ±1.2 kcal/mol per atom)

CaW2N2
Space group P-4m2 (No. 115), 5 atoms in the conventional cell
Cell: a = 3.332 Å, c = 7.604 Å
Ca ×1 at 0.0000 0.0000 0.5000
W ×2 at 0.5000 0.5000 0.1670
N ×2 at 0.5000 0.0000 0.7103
Volume 84.4 Å³ per formula unit, formation energy 13 kcal/mol

CsY10C4I18
Space group P-1 (No. 2), 33 atoms in the conventional cell
Cell: a = 11.036 Å, b = 11.106 Å, c = 11.220 Å, α = 66.95 °, β = 87.27 °, γ = 60.84 °
Cs ×1 at 0.5000 0.0000 0.5000
Y ×2 at 0.3270 0.7229 0.2914
Y ×2 at 0.7215 0.3545 0.9885
Y ×2 at 0.9084 0.3950 0.7071
Y ×2 at 0.0392 0.0333 0.6756
Y ×2 at 0.8917 0.9438 0.9989
C ×2 at 0.8469 0.2212 0.8801
C ×2 at 0.0751 0.8569 0.1978
I ×2 at 0.5585 0.5262 0.1702
I ×2 at 0.6078 0.0379 0.8402
I ×2 at 0.2267 0.8550 0.5043
I ×2 at 0.1707 0.3145 0.8464
I ×2 at 0.6742 0.0958 0.1707
I ×2 at 0.0204 0.7513 0.8278
I ×2 at 0.0697 0.2999 0.4940
I ×2 at 0.7364 0.6299 0.8167
I ×2 at 0.3601 0.4288 0.5053
Volume 1087.3 Å³ per formula unit, formation energy -1109 kcal/mol

Sr21In8Pb7
Space group Fm-3m (No. 225), 144 atoms in the conventional cell
Cell: a = 17.369 Å
Sr ×32 at 0.6281 0.8719 0.8719
Sr ×48 at 0.3416 0.0000 0.3416
Sr ×4 at 0.5000 0.0000 0.0000
In ×32 at 0.1893 0.8107 0.1893
Pb ×24 at 0.0000 0.5000 0.2125
Pb ×4 at 0.5000 0.5000 0.0000
Volume 1310.0 Å³ per formula unit, formation energy -501 kcal/mol

UB8O17
Space group Cc (No. 9), 104 atoms in the conventional cell
Cell: a = 6.486 Å, b = 16.347 Å, c = 11.087 Å, β = 90.66 °
U ×4 at 0.2511 0.2722 0.2525
B ×4 at 0.8006 0.3026 0.3103
B ×4 at 0.0576 0.2629 0.9516
B ×4 at 0.4225 0.2854 0.9899
B ×4 at 0.7606 0.2985 0.0868
B ×4 at 0.6032 0.4335 0.9810
B ×4 at 0.6815 0.4351 0.4002
B ×4 at 0.9716 0.0536 0.0748
B ×4 at 0.6848 0.0623 0.2144
O ×4 at 0.3517 0.2333 0.4752
O ×4 at 0.2095 0.2833 0.0321
O ×4 at 0.2721 0.3781 0.2743
O ×4 at 0.7769 0.3907 0.0501
O ×4 at 0.8791 0.2823 0.1913
O ×4 at 0.6019 0.2598 0.3366
O ×4 at 0.9644 0.2693 0.3928
O ×4 at 0.5467 0.2775 0.0959
O ×4 at 0.1789 0.0179 0.3893
O ×4 at 0.2376 0.1659 0.2343
O ×4 at 0.7788 0.3884 0.3197
O ×4 at 0.4502 0.3699 0.9319
O ×4 at 0.0776 0.1016 0.9963
O ×4 at 0.8466 0.0912 0.1560
O ×4 at 0.4846 0.4700 0.0735
O ×4 at 0.5969 0.0631 0.3241
O ×4 at 0.5025 0.0239 0.1993
Volume 293.8 Å³ per formula unit, formation energy -1411 kcal/mol


PrIr2Ge2
Space group P4/nmm (No. 129), 10 atoms in the conventional cell, origin choice 2
Cell: a = 4.235 Å, c = 10.012 Å
Pr ×2 at 0.2500 0.2500 0.2555
Ge ×2 at 0.2500 0.2500 0.8689
Ge ×2 at 0.2500 0.7500 0.5000
Ir ×2 at 0.2500 0.2500 0.6269
Ir ×2 at 0.2500 0.7500 0.0000
Volume 89.8 Å³ per formula unit, formation energy -96 kcal/mol
Same arrangement of atoms: SmPt2Ge2, NdRh2As2, SrAu2Al2, TbIr2Ge2

---

LiMnF3
Space group Pnma (No. 62), 20 atoms in the conventional cell
Cell: a = 5.333 Å, b = 7.490 Å, c = 4.975 Å
Li ×4 at 0.0000 0.5000 0.0000
Mn ×4 at 0.0812 0.7500 0.4666
F ×4 at 0.0600 0.2500 0.1435
F ×8 at 0.1914 0.4263 0.6904
Volume 49.7 Å³ per formula unit, formation energy -351 kcal/mol

---

NaTl3S2O6
Space group P-3m1 (No. 164), 12 atoms in the conventional cell
Cell: a = 5.848 Å, c = 7.033 Å
Na ×1 at 0.0000 0.0000 0.0000
Tl ×2 at 0.6667 0.3333 0.8189
Tl ×1 at 0.0000 0.0000 0.5000
S ×2 at 0.3333 0.6667 0.7146
O ×6 at 0.3902 0.1951 0.1983
Volume 208.3 Å³ per formula unit, formation energy -361 kcal/mol